Relaxed crystal structures (calculated, machine-learned potential, ±5 kJ/mol per atom)

SrCaSi
Space group Pnma (No. 62), 12 atoms in the conventional cell
Cell: a = 8.061 Å, b = 4.902 Å, c = 9.084 Å
Sr ×4 at 0.5218 0.2500 0.1783
Ca ×4 at 0.3526 0.7500 0.4270
Si ×4 at 0.7668 0.2500 0.8932
Volume 89.7 Å³ per formula unit, formation energy -143 kJ/mol

---

SrCaSi4
Space group P-3m1 (No. 164), 6 atoms in the conventional cell
Cell: a = 3.902 Å, c = 10.096 Å
Sr ×1 at 0.0000 0.0000 0.0000
Ca ×1 at 0.0000 0.0000 0.5000
Si ×2 at 0.6667 0.3333 0.2152
Si ×2 at 0.6667 0.3333 0.7007
Volume 133.1 Å³ per formula unit, formation energy -211 kJ/mol

---

Sr9CaSi6
Space group I4/m (No. 87), 32 atoms in the conventional cell
Cell: a = 7.965 Å, c = 15.730 Å
Sr ×16 at 0.6819 0.1780 0.3599
Sr ×2 at 0.5000 0.5000 0.5000
Ca ×2 at 0.5000 0.5000 0.0000
Si ×4 at 0.0000 0.0000 0.2492
Si ×8 at 0.8928 0.3872 0.5000
Volume 498.9 Å³ per formula unit, formation energy -694 kJ/mol

---

Sr3CaSi8
Space group R32 (No. 155), 36 atoms in the conventional cell
Cell: a = 9.124 Å, c = 11.244 Å
Sr ×9 at 0.0832 0.4165 0.6667
Ca ×3 at 0.6667 0.3333 0.8333
Si ×6 at 0.6667 0.3333 0.5388
Si ×18 at 0.2853 0.2183 0.7663
Volume 270.2 Å³ per formula unit, formation energy -427 kJ/mol

---

Sr4CaSi3
Space group I4/mcm (No. 140), 32 atoms in the conventional cell
Cell: a = 7.893 Å, c = 15.795 Å
Sr ×16 at 0.1804 0.6804 0.1395
Ca ×4 at 0.0000 0.0000 0.0000
Si ×8 at 0.1114 0.6114 0.5000
Si ×4 at 0.0000 0.0000 0.2500
Volume 246.0 Å³ per formula unit, formation energy -356 kJ/mol

---

SrCa2Si6
Space group C2/m (No. 12), 18 atoms in the conventional cell
Cell: a = 12.126 Å, b = 3.885 Å, c = 8.394 Å, β = 93.26 °
Sr ×2 at 0.5000 0.0000 0.5000
Ca ×4 at 0.3292 0.5000 0.1676
Si ×4 at 0.0806 0.0000 0.2429
Si ×4 at 0.4136 0.0000 0.9240
Si ×4 at 0.2532 0.5000 0.5855
Volume 197.4 Å³ per formula unit, formation energy -315 kJ/mol